# Lowest-energy products of mixtures of solids, 0 K (computed)

3 PbCl2 + 2 Gd -> 3 Pb + 2 GdCl3
Formation energies (kJ/mol): PbCl2 −359; Gd 0; Pb 0; GdCl3 −1016.
ΔE = 3×(0) + 2×(−1016) − 3×(−359) − 2×(0) = −955 ± 20 kJ/mol

PbF4 + 2 Ba -> Pb + 2 BaF2
Formation energies (kJ/mol): PbF4 −902; Ba 0; Pb 0; BaF2 −1214.
ΔE = 1×(0) + 2×(−1214) − 1×(−902) − 2×(0) = −1526 ± 13 kJ/mol

---

# Crystal structures (±1.2 kcal/mol per atom)

### PbC6N12S6Cl2O8
Space group P1 (No. 1), 35 atoms in the conventional cell
Cell: a = 6.254 Å, b = 9.045 Å, c = 10.424 Å, α = 77.86 °, β = 87.73 °, γ = 87.46 °
Pb ×1 at 0.9133 0.9704 0.9121; neighbours 1 O at 2.53 Å, 3 S at 2.68–3.29 Å, 3 N at 2.72–3.09 Å
C ×1 at 0.8957 0.5758 0.4670; neighbours 2 N at 1.17–1.28 Å
C ×1 at 0.3364 0.5385 0.5215; neighbours 2 N at 1.16–1.33 Å
C ×1 at 0.4197 0.9558 0.1192; neighbours 2 N at 1.17–1.31 Å
C ×1 at 0.5249 0.0999 0.7162; neighbours 2 N at 1.18–1.31 Å
C ×1 at 0.2268 0.3337 0.9497; neighbours 2 N at 1.38 Å, 1 S at 1.60 Å
C ×1 at 0.8254 0.6085 0.1200; neighbours 2 N at 1.38 Å, 1 S at 1.60 Å
S ×1 at 0.9414 0.8810 0.3528; neighbours 1 N at 1.67 Å, 1 S at 2.06 Å
S ×1 at 0.0611 0.3437 0.6173; neighbours 2 N at 1.54–1.57 Å
S ×1 at 0.6336 0.9663 0.3201; neighbours 1 N at 1.62 Å, 1 S at 2.06 Å
S ×1 at 0.2154 0.9195 0.7356; neighbours 1 N at 1.65 Å, 1 Pb at 2.68 Å
S ×1 at 0.9743 0.3228 0.9379; neighbours 1 C at 1.60 Å, 1 Pb at 3.29 Å
S ×1 at 0.0547 0.6718 0.0690; neighbours 1 C at 1.60 Å, 1 Pb at 2.97 Å
N ×1 at 0.8807 0.4410 0.5342; neighbours 1 C at 1.28 Å, 1 S at 1.57 Å
N ×1 at 0.3907 0.6445 0.4450; neighbours 1 C at 1.16 Å
N ×1 at 0.8851 0.6992 0.4050; neighbours 1 C at 1.17 Å, 1 S at 1.67 Å
N ×1 at 0.2822 0.4134 0.6058; neighbours 1 C at 1.33 Å, 1 S at 1.54 Å
N ×1 at 0.6048 0.9288 0.1763; neighbours 1 C at 1.31 Å, 1 S at 1.62 Å
N ×1 at 0.3235 0.0779 0.7498; neighbours 1 C at 1.31 Å, 1 S at 1.65 Å, 1 Pb at 3.09 Å
N ×1 at 0.2678 0.9730 0.0550; neighbours 1 C at 1.17 Å, 1 Pb at 2.72 Å
N ×1 at 0.7059 0.1311 0.6995; neighbours 1 C at 1.18 Å, 1 Pb at 2.72 Å
N ×1 at 0.4024 0.4015 0.9851; neighbours 1 N at 1.29 Å, 1 C at 1.38 Å
N ×1 at 0.6969 0.5027 0.1976; neighbours 1 N at 1.29 Å, 1 C at 1.38 Å
N ×1 at 0.4364 0.2862 0.9317; neighbours 1 N at 1.29 Å, 1 C at 1.38 Å
N ×1 at 0.6044 0.6205 0.1269; neighbours 1 N at 1.29 Å, 1 C at 1.38 Å
Cl ×1 at 0.1730 0.2341 0.3175; neighbours 4 O at 1.44 Å
Cl ×1 at 0.7261 0.7042 0.7307; neighbours 4 O at 1.43–1.47 Å
O ×1 at 0.2190 0.1578 0.4502; neighbours 1 Cl at 1.44 Å
O ×1 at 0.6629 0.8132 0.6173; neighbours 1 Cl at 1.43 Å
O ×1 at 0.1410 0.3935 0.3112; neighbours 1 Cl at 1.44 Å
O ×1 at 0.6001 0.5728 0.7496; neighbours 1 Cl at 1.43 Å
O ×1 at 0.3493 0.2083 0.2308; neighbours 1 Cl at 1.44 Å
O ×1 at 0.6933 0.7719 0.8467; neighbours 1 Cl at 1.47 Å, 1 Pb at 2.53 Å
O ×1 at 0.9813 0.1743 0.2773; neighbours 1 Cl at 1.45 Å
O ×1 at 0.9503 0.6623 0.7185; neighbours 1 Cl at 1.44 Å
Volume 575.6 Å³ per formula unit, formation energy 471 kcal/mol

---

### Cs3VS4
Space group Pnma (No. 62), 32 atoms in the conventional cell
Cell: a = 9.658 Å, b = 11.316 Å, c = 9.667 Å
Cs ×8 at 0.0444 0.9608 0.2069; neighbours 8 S at 3.40–4.40 Å
Cs ×4 at 0.1501 0.2500 0.4096; neighbours 9 S at 3.43–4.31 Å
V ×4 at 0.2227 0.2500 0.9811; neighbours 4 S at 2.15 Å
S ×8 at 0.3294 0.4075 0.0458; neighbours 1 V at 2.15 Å, 7 Cs at 3.50–4.40 Å
S ×4 at 0.0150 0.2500 0.0654; neighbours 1 V at 2.16 Å, 6 Cs at 3.53–3.60 Å
S ×4 at 0.2103 0.2500 0.7590; neighbours 1 V at 2.15 Å, 5 Cs at 3.40–3.44 Å
Volume 264.1 Å³ per formula unit, formation energy −253 kcal/mol

---

### LiMn2F7
Space group P2_1/c (No. 14), 40 atoms in the conventional cell
Cell: a = 7.518 Å, b = 7.190 Å, c = 9.719 Å, β = 91.72 °
Li ×4 at 0.3097 0.8422 0.8621; neighbours 4 F at 1.84–1.97 Å
Mn ×4 at 0.1100 0.3511 0.5733; neighbours 6 F at 1.78–2.08 Å
Mn ×4 at 0.3947 0.3604 0.9033; neighbours 6 F at 1.78–2.20 Å
F ×4 at 0.0389 0.6303 0.5808; neighbours 2 Mn at 1.85–2.08 Å
F ×4 at 0.0756 0.7775 0.8319; neighbours 1 Mn at 1.78 Å, 1 Li at 1.84 Å
F ×4 at 0.2015 0.0939 0.5079; neighbours 2 Mn at 1.83–2.08 Å
F ×4 at 0.2577 0.3648 0.7372; neighbours 2 Mn at 1.89–1.92 Å
F ×4 at 0.3066 0.4198 0.4619; neighbours 2 Mn at 1.92–2.20 Å, 1 Li at 1.97 Å
F ×4 at 0.4581 0.6470 0.9346; neighbours 2 Mn at 1.90–2.14 Å, 1 Li at 1.91 Å
F ×4 at 0.4126 0.8159 0.6936; neighbours 1 Mn at 1.78 Å, 1 Li at 1.84 Å
Volume 131.3 Å³ per formula unit, formation energy −636 kcal/mol

---

### YbPrZn2
Space group Fm-3m (No. 225), 16 atoms in the conventional cell
Cell: a = 7.277 Å
Yb ×4 at 0.5000 0.0000 0.0000; neighbours 8 Zn at 3.15 Å, 6 Pr at 3.64 Å
Pr ×4 at 0.0000 0.0000 0.0000; neighbours 8 Zn at 3.15 Å, 6 Yb at 3.64 Å
Zn ×8 at 0.2500 0.2500 0.7500; neighbours 4 Pr at 3.15 Å, 4 Yb at 3.15 Å
Volume 96.3 Å³ per formula unit, formation energy −28 kcal/mol
Same arrangement of atoms: DyYCd2, NaPrTl2, MgPmCd2, TbSmHg2

---

### VH6SO8
Space group P2_1/c (No. 14), 64 atoms in the conventional cell
Cell: a = 7.309 Å, b = 7.339 Å, c = 12.168 Å, β = 109.09 °
V ×4 at 0.3071 0.2793 0.3756; neighbours 6 O at 1.58–2.27 Å
H ×4 at 0.1635 0.1593 0.5472; neighbours 1 O at 0.97 Å
H ×4 at 0.1876 0.9871 0.4786; neighbours 1 O at 0.98 Å
H ×4 at 0.5217 0.9853 0.3761; neighbours 1 O at 0.98 Å
H ×4 at 0.3499 0.5204 0.7565; neighbours 1 O at 0.98 Å
H ×4 at 0.9821 0.2198 0.2076; neighbours 1 O at 0.98 Å
H ×4 at 0.9323 0.2497 0.3223; neighbours 1 O at 0.98 Å
S ×4 at 0.7609 0.3596 0.4880; neighbours 4 O at 1.46–1.48 Å
O ×4 at 0.3264 0.4046 0.2740; neighbours 1 V at 1.58 Å
O ×4 at 0.2520 0.0999 0.5139; neighbours 2 H at 0.97 Å, 1 V at 2.27 Å
O ×4 at 0.3935 0.0337 0.3342; neighbours 2 H at 0.98 Å, 1 V at 2.03 Å
O ×4 at 0.0289 0.1965 0.2916; neighbours 2 H at 0.98 Å, 1 V at 2.05 Å
O ×4 at 0.1977 0.4539 0.4650; neighbours 1 S at 1.48 Å, 1 V at 2.01 Å
O ×4 at 0.5706 0.3013 0.4948; neighbours 1 S at 1.48 Å, 1 V at 2.00 Å
O ×4 at 0.9087 0.2347 0.5612; neighbours 1 S at 1.47 Å
O ×4 at 0.7610 0.3553 0.3684; neighbours 1 S at 1.46 Å
Volume 154.2 Å³ per formula unit, formation energy −557 kcal/mol

---

### SrCo2LaO6
Space group F-43m (No. 216), 40 atoms in the conventional cell
Cell: a = 7.615 Å
Sr ×4 at 0.5000 0.5000 0.5000; neighbours 12 O at 2.69 Å
La ×4 at 0.0000 0.0000 0.0000; neighbours 12 O at 2.69 Å
Co ×4 at 0.2500 0.7500 0.7500; neighbours 6 O at 1.93 Å
Co ×4 at 0.7500 0.7500 0.7500; neighbours 6 O at 1.87 Å
O ×24 at 0.7500 0.5041 0.7500; neighbours 2 Co at 1.87–1.93 Å, 2 Sr at 2.69 Å, 2 La at 2.69 Å
Volume 110.4 Å³ per formula unit, formation energy −513 kcal/mol
Same arrangement of atoms: BaCo2LaO6

---

# Polymorphs of PbH6CNCl3 (±7 meV/atom)

A) Pm, 181.0 Å³ per formula unit, energy above the lowest 4 meV/atom; a = 5.653 Å, b = 5.597 Å, c = 5.727 Å, β = 92.9 °
   H: 0 to 1 C at 1.08 Å, 0 to 1 N at 1.02 Å
   Pb: 6 Cl at 2.77–2.93 Å
   C: 3 H at 1.08 Å, 1 N at 1.49 Å
   N: 3 H at 1.02 Å, 1 C at 1.49 Å
   Cl: 2 Pb at 2.77–2.93 Å

B) P1, 178.5 Å³ per formula unit, energy above the lowest 0 meV/atom; a = 7.912 Å, b = 8.031 Å, c = 11.242 Å, α = 89.5 °, β = 88.1 °, γ = 89.2 °
   H: 0 to 1 C at 1.08 Å, 0 to 1 N at 1.02 Å
   Pb: 6 Cl at 2.76–2.94 Å
   C: 3 H at 1.08 Å, 1 N at 1.48 Å
   N: 3 H at 1.02 Å, 1 C at 1.48 Å
   Cl: 2 Pb at 2.76–2.94 Å

---

# Lowest-energy products of mixtures of solids, 0 K

PbCl2 + Pd: no products of lower energy found
PdTe + Na2Te: no products of lower energy found
2 CeS2 + Pt = Ce2S3 + PtS   -43 ± 20 kJ/mol
Nb2O5 + Re: no products of lower energy found
Li2Te + Cu: no products of lower energy found
3 MoCl4 + Ru = 3 MoCl3 + RuCl3   -115 ± 30 kJ/mol
CeN + Li3N = Li + Li2CeN2   -35 ± 50 kJ/mol
CaBr2 + TlBr3: no products of lower energy found